Crystal structures (calculated, from a machine-learned potential, ±0.05 eV/atom)

Cd3Ga2Te6
Space group C2 (No. 5), 22 atoms in the conventional cell
Cell: a = 13.957 Å, b = 6.161 Å, c = 8.747 Å, β = 110.09 °
Cd ×4 at 0.8418 0.1704 0.6874; neighbours 4 Te at 2.77–2.81 Å
Cd ×2 at 0.0000 0.6329 0.5000; neighbours 4 Te at 2.77–2.87 Å
Ga ×4 at 0.3315 0.6756 0.1563; neighbours 4 Te at 2.60–2.66 Å
Te ×4 at 0.8434 0.8876 0.9383; neighbours 2 Ga at 2.64 Å, 1 Cd at 2.80 Å
Te ×4 at 0.0130 0.4330 0.7896; neighbours 1 Ga at 2.60 Å, 2 Cd at 2.77 Å
Te ×4 at 0.1673 0.9335 0.5919; neighbours 1 Ga at 2.66 Å, 3 Cd at 2.80–2.87 Å
Volume 353.2 Å³ per formula unit, formation energy -0.473 eV/atom

Mg2Co7O12
Space group P1 (No. 1), 42 atoms in the conventional cell
Cell: a = 5.729 Å, b = 5.743 Å, c = 14.012 Å, α = 89.82 °, β = 89.85 °, γ = 60.13 °
Mg ×1 at 0.3249 0.3417 0.0415; neighbours 6 O at 2.01–2.04 Å
Mg ×1 at 0.6669 0.1660 0.2097; neighbours 6 O at 2.00–2.03 Å
Mg ×1 at 0.8358 0.3303 0.5409; neighbours 6 O at 2.00–2.02 Å
Mg ×1 at 0.4993 0.0016 0.8744; neighbours 6 O at 2.00–2.03 Å
Co ×1 at 0.6575 0.6703 0.0852; neighbours 4 O at 1.83–1.91 Å
Co ×1 at 0.1656 0.6677 0.2096; neighbours 6 O at 1.89–1.94 Å
Co ×1 at 0.6754 0.6626 0.3339; neighbours 4 O at 1.88–1.95 Å
Co ×1 at 0.9966 0.0088 0.9981; neighbours 4 O at 1.84–1.91 Å
Co ×1 at 0.8364 0.8318 0.5415; neighbours 6 O at 1.90–1.94 Å
Co ×1 at 0.3345 0.8315 0.5418; neighbours 6 O at 1.89–1.94 Å
Co ×1 at 0.1657 0.1668 0.2095; neighbours 6 O at 1.90–1.94 Å
Co ×1 at 0.3379 0.3252 0.4164; neighbours 4 O at 1.91–1.97 Å
Co ×1 at 0.6671 0.6659 0.7078; neighbours 6 O at 1.89–1.94 Å
Co ×1 at 0.0077 0.9925 0.3768; neighbours 6 O at 1.89–1.93 Å
Co ×1 at 0.3293 0.3417 0.6667; neighbours 4 O at 1.88–1.97 Å
Co ×1 at 0.9957 0.5034 0.8732; neighbours 6 O at 1.89–1.93 Å
Co ×1 at 0.4992 0.5028 0.8737; neighbours 6 O at 1.90–1.93 Å
Co ×1 at 0.0046 0.9911 0.7496; neighbours 4 O at 1.90–1.98 Å
O ×1 at 0.3050 0.8466 0.2877; neighbours 4 Co at 1.93–1.95 Å
O ×1 at 0.8637 0.8348 0.2930; neighbours 3 Co at 1.88–1.91 Å, 1 Mg at 2.03 Å
O ×1 at 0.0130 0.4944 0.1361; neighbours 3 Co at 1.91–1.93 Å, 1 Mg at 2.04 Å
O ×1 at 0.4765 0.5052 0.1313; neighbours 2 Co at 1.83–1.89 Å, 2 Mg at 2.01 Å
O ×1 at 0.1543 0.6963 0.4643; neighbours 4 Co at 1.91–1.97 Å
O ×1 at 0.4772 0.0189 0.1296; neighbours 2 Co at 1.85–1.91 Å, 2 Mg at 2.02 Å
O ×1 at 0.3164 0.3418 0.2802; neighbours 3 Co at 1.90 Å, 1 Mg at 2.00 Å
O ×1 at 0.0130 0.9942 0.1341; neighbours 3 Co at 1.91–1.94 Å, 1 Mg at 2.02 Å
O ×1 at 0.5164 0.9690 0.6207; neighbours 4 Co at 1.94–1.97 Å
O ×1 at 0.8633 0.2989 0.2945; neighbours 3 Co at 1.90–1.92 Å, 1 Mg at 2.03 Å
O ×1 at 0.6605 0.6815 0.4684; neighbours 3 Co at 1.89–1.92 Å, 1 Mg at 2.02 Å
O ×1 at 0.9705 0.5253 0.6236; neighbours 3 Co at 1.88–1.91 Å, 1 Mg at 2.02 Å
O ×1 at 0.5057 0.5247 0.6237; neighbours 3 Co at 1.88–1.91 Å, 1 Mg at 2.02 Å
O ×1 at 0.8254 0.8055 0.7912; neighbours 3 Co at 1.89 Å, 1 Mg at 2.00 Å
O ×1 at 0.3688 0.8049 0.7915; neighbours 3 Co at 1.89 Å, 1 Mg at 2.01 Å
O ×1 at 0.7049 0.1333 0.4590; neighbours 3 Co at 1.89–1.92 Å, 1 Mg at 2.00 Å
O ×1 at 0.1663 0.1321 0.4601; neighbours 3 Co at 1.89–1.91 Å, 1 Mg at 2.00 Å
O ×1 at 0.8155 0.3675 0.7946; neighbours 4 Co at 1.92–1.98 Å
O ×1 at 0.6720 0.6532 0.9494; neighbours 3 Co at 1.91–1.93 Å, 1 Mg at 2.03 Å
O ×1 at 0.0095 0.9823 0.6136; neighbours 3 Co at 1.90 Å, 1 Mg at 2.01 Å
O ×1 at 0.1708 0.6541 0.9472; neighbours 3 Co at 1.91–1.93 Å, 1 Mg at 2.04 Å
O ×1 at 0.3238 0.3519 0.8011; neighbours 3 Co at 1.88–1.92 Å, 1 Mg at 2.02 Å
O ×1 at 0.6475 0.1900 0.9534; neighbours 2 Co at 1.85–1.92 Å, 2 Mg at 2.01 Å
O ×1 at 0.1598 0.1918 0.9517; neighbours 2 Co at 1.84–1.90 Å, 2 Mg at 2.01 Å
Volume 199.9 Å³ per formula unit, formation energy -1.616 eV/atom

Ca3Pt4Sn13
Space group Pm-3n (No. 223), 40 atoms in the conventional cell
Cell: a = 9.730 Å
Ca ×6 at 0.2500 0.0000 0.5000; neighbours 12 Sn at 3.38–3.46 Å, 4 Pt at 3.44 Å
Sn ×2 at 0.0000 0.0000 0.0000; neighbours 12 Sn at 3.35 Å
Sn ×24 at 0.0000 0.1496 0.3099; neighbours 2 Pt at 2.69 Å, 4 Sn at 2.91–3.35 Å, 3 Ca at 3.38–3.46 Å
Pt ×8 at 0.2500 0.2500 0.2500; neighbours 6 Sn at 2.69 Å, 3 Ca at 3.44 Å
Volume 460.6 Å³ per formula unit, formation energy -0.528 eV/atom
Same arrangement of atoms: Eu3Rh4Pb13

Tb6Al3Si
Space group I4/mcm (No. 140), 80 atoms in the conventional cell
Cell: a = 11.537 Å, c = 15.222 Å
Tb ×32 at 0.9361 0.1959 0.1345; neighbours 2 Si at 2.96–3.14 Å, 4 Al at 3.03–3.32 Å, 10 Tb at 3.36–4.75 Å
Tb ×8 at 0.8317 0.6683 0.0000; neighbours 5 Al at 3.11–3.48 Å, 10 Tb at 3.56–3.72 Å
Tb ×8 at 0.5000 0.0000 0.1492; neighbours 6 Al at 2.98–3.67 Å, 8 Tb at 3.07–4.54 Å
Al ×8 at 0.8814 0.6186 0.5000; neighbours 9 Tb at 2.98–3.48 Å
Al ×16 at 0.6783 0.8217 0.2959; neighbours 1 Al at 2.73 Å, 9 Tb at 3.03–3.67 Å
Si ×4 at 0.0000 0.0000 0.0000; neighbours 8 Tb at 3.14 Å
Si ×4 at 0.0000 0.0000 0.7500; neighbours 8 Tb at 2.96 Å
Volume 253.3 Å³ per formula unit, formation energy -0.454 eV/atom
Same arrangement of atoms: Er6Al3Si

* * *

Crystal structures (±0.03 eV/atom)

KCaYSeO6
Space group F-43m (No. 216), 40 atoms in the conventional cell
Cell: a = 7.914 Å
K ×4; neighbours 12 O at 2.80 Å
Ca ×4; neighbours 12 O at 2.80 Å
Y ×4; neighbours 6 O at 2.18 Å
Se ×4; neighbours 6 O at 1.78 Å
O ×24; neighbours 1 Se at 1.78 Å, 1 Y at 2.18 Å, 2 K at 2.80 Å, 2 Ca at 2.80 Å
Volume 123.9 Å³ per formula unit, formation energy -2.310 eV/atom

ZnNbPS2O12
Space group Cc (No. 9), 204 atoms in the conventional cell
Cell: a = 14.663 Å, b = 8.483 Å, c = 22.945 Å, β = 90.10 °
Nb ×4; neighbours 6 O at 1.87–2.09 Å
Nb ×4; neighbours 6 O at 1.86–2.07 Å
Nb ×4; neighbours 6 O at 1.89–2.02 Å
Zn ×4; neighbours 6 O at 1.95–2.15 Å
Zn ×4; neighbours 6 O at 1.95–2.12 Å
Zn ×4; neighbours 6 O at 1.92–2.15 Å
P ×4; neighbours 4 O at 1.47–1.61 Å
P ×4; neighbours 4 O at 1.47–1.60 Å
P ×4; neighbours 4 O at 1.47–1.62 Å
S ×4; neighbours 4 O at 1.42–1.51 Å
S ×4; neighbours 4 O at 1.42–1.52 Å
S ×4; neighbours 4 O at 1.42–1.51 Å
S ×4; neighbours 4 O at 1.43–1.51 Å
S ×4; neighbours 4 O at 1.42–1.52 Å
S ×4; neighbours 4 O at 1.43–1.51 Å
O ×4; neighbours 1 S at 1.42 Å, 1 Zn at 2.15 Å
O ×4; neighbours 1 S at 1.43 Å, 1 Zn at 2.08 Å
O ×4; neighbours 1 P at 1.47 Å, 1 Zn at 1.95 Å
O ×4; neighbours 1 S at 1.51 Å, 1 Nb at 2.02 Å
O ×4; neighbours 1 P at 1.61 Å, 1 Nb at 1.87 Å
O ×4; neighbours 1 S at 1.49 Å, 1 Nb at 2.09 Å
O ×4; neighbours 1 P at 1.48 Å, 1 Zn at 1.97 Å
O ×4; neighbours 1 S at 1.43 Å, 1 Zn at 2.10 Å
O ×4; neighbours 1 S at 1.43 Å, 1 Zn at 2.09 Å
O ×4; neighbours 1 P at 1.60 Å, 1 Nb at 1.88 Å
O ×4; neighbours 1 S at 1.50 Å, 1 Nb at 2.07 Å
O ×4; neighbours 1 S at 1.51 Å, 1 Nb at 2.03 Å
O ×4; neighbours 1 S at 1.43 Å, 1 Zn at 2.13 Å
O ×4; neighbours 1 S at 1.43 Å, 1 Zn at 2.15 Å
O ×4; neighbours 1 P at 1.47 Å, 1 Zn at 1.92 Å
O ×4; neighbours 1 S at 1.50 Å, 1 Nb at 2.02 Å
O ×4; neighbours 1 P at 1.58 Å, 1 Nb at 1.93 Å
O ×4; neighbours 1 S at 1.51 Å, 1 Nb at 2.01 Å
O ×4; neighbours 1 S at 1.42 Å, 1 Zn at 2.10 Å
O ×4; neighbours 1 P at 1.48 Å, 1 Zn at 1.95 Å
O ×4; neighbours 1 S at 1.43 Å, 1 Zn at 2.06 Å
O ×4; neighbours 1 P at 1.60 Å, 1 Nb at 1.87 Å
O ×4; neighbours 1 S at 1.51 Å, 1 Nb at 1.97 Å
O ×4; neighbours 1 S at 1.51 Å, 1 Nb at 2.00 Å
O ×4; neighbours 1 S at 1.43 Å, 1 Zn at 2.12 Å
O ×4; neighbours 1 P at 1.47 Å, 1 Zn at 1.95 Å
O ×4; neighbours 1 S at 1.42 Å, 1 Zn at 2.06 Å
O ×4; neighbours 1 S at 1.52 Å, 1 Nb at 1.97 Å
O ×4; neighbours 1 S at 1.50 Å, 1 Nb at 2.01 Å
O ×4; neighbours 1 P at 1.62 Å, 1 Nb at 1.86 Å
O ×4; neighbours 1 P at 1.47 Å, 1 Zn at 1.93 Å
O ×4; neighbours 1 S at 1.43 Å, 1 Zn at 2.11 Å
O ×4; neighbours 1 S at 1.42 Å, 1 Zn at 2.12 Å
O ×4; neighbours 1 S at 1.51 Å, 1 Nb at 1.96 Å
O ×4; neighbours 1 S at 1.52 Å, 1 Nb at 1.95 Å
O ×4; neighbours 1 P at 1.58 Å, 1 Nb at 1.89 Å
Volume 237.8 Å³ per formula unit, formation energy -1.999 eV/atom

Ca2Cu2LaGaO7
Space group Ima2 (No. 46), 52 atoms in the conventional cell
Cell: a = 21.986 Å, b = 5.556 Å, c = 5.406 Å
Ca ×8; neighbours 8 O at 2.29–3.14 Å
La ×4; neighbours 8 O at 2.45–2.57 Å
Ga ×4; neighbours 4 O at 1.81–1.91 Å
Cu ×8; neighbours 5 O at 1.93–2.18 Å
O ×4; neighbours 2 Ga at 1.90 Å, 2 Ca at 2.39 Å
O ×8; neighbours 1 Ga at 1.81 Å, 1 Cu at 2.18 Å, 3 Ca at 2.29–3.14 Å
O ×8; neighbours 2 Cu at 1.96–1.98 Å, 2 La at 2.45–2.50 Å, 2 Ca at 2.53–2.62 Å
O ×8; neighbours 2 Cu at 1.93 Å, 2 La at 2.52–2.57 Å, 2 Ca at 2.65–2.81 Å
Volume 165.1 Å³ per formula unit, formation energy -2.415 eV/atom